Crystal structure (calculated, ±0.7 kcal/mol per atom)

YTc2Cl8O9
Space group P2_1 (No. 4), 40 atoms in the conventional cell
Cell: a = 6.217 Å, b = 11.556 Å, c = 11.568 Å, β = 100.96 °
Y ×2 at 0.3810 0.8247 0.6969; neighbours 5 O at 2.17–2.78 Å, 5 Cl at 2.80–3.51 Å
Tc ×2 at 0.9384 0.0010 0.2222; neighbours 1 Tc at 2.15 Å, 4 Cl at 2.25–2.42 Å
Tc ×2 at 0.2806 0.0420 0.2720; neighbours 1 Tc at 2.15 Å, 4 Cl at 2.28–2.40 Å
Cl ×2 at 0.7947 0.1056 0.3668; neighbours 1 Tc at 2.37 Å, 1 Y at 2.80 Å
Cl ×2 at 0.9200 0.9149 0.0437; neighbours 1 Tc at 2.28 Å
Cl ×2 at 0.0886 0.3330 0.6830; neighbours 1 Tc at 2.25 Å
Cl ×2 at 0.2089 0.6538 0.9127; neighbours 1 O at 1.60 Å, 1 Tc at 2.42 Å, 1 Y at 3.51 Å
Cl ×2 at 0.4146 0.8914 0.4099; neighbours 1 O at 1.61 Å, 1 Tc at 2.40 Å, 1 Y at 3.45 Å
Cl ×2 at 0.3017 0.1974 0.1469; neighbours 1 Tc at 2.33 Å, 1 Y at 2.82 Å
Cl ×2 at 0.5641 0.4266 0.8491; neighbours 1 Tc at 2.28 Å
Cl ×2 at 0.6838 0.6734 0.5742; neighbours 1 Tc at 2.32 Å, 1 Y at 3.10 Å
O ×2 at 0.2321 0.7751 0.8492; neighbours 1 Cl at 1.60 Å, 1 Y at 2.22 Å
O ×2 at 0.6614 0.1705 0.7423; neighbours 1 O at 1.21 Å
O ×2 at 0.4128 0.0061 0.8577; neighbours 1 O at 1.20 Å, 1 Y at 2.78 Å
O ×2 at 0.2933 0.8962 0.5207; neighbours 1 Cl at 1.61 Å, 1 Y at 2.17 Å
O ×2 at 0.0349 0.9204 0.6663; neighbours 1 O at 1.33 Å, 1 Y at 2.39 Å
O ×2 at 0.2734 0.0676 0.8838; neighbours 1 O at 1.20 Å
O ×2 at 0.8202 0.1431 0.8141; neighbours 1 O at 1.21 Å
O ×2 at 0.6885 0.9261 0.6859; neighbours 1 O at 1.35 Å, 1 Y at 2.27 Å
O ×2 at 0.8954 0.8964 0.7368; neighbours 2 O at 1.33–1.35 Å
Volume 408.0 Å³ per formula unit, formation energy -298 kcal/mol